# Rb2LiOs2O6 polymorphs (computed, machine-learned potential, ±7 meV/atom)

1) R-3, 146.3 Å³ per formula unit, energy above the lowest 50 meV/atom; a = 5.558 Å, c = 16.400 Å
   Rb (0.333, 0.667, 0.787): 9 O at 2.65–3.15 Å
   Li (0.667, 0.333, 0.833): 6 O at 2.23 Å
   Os (0.333, 0.667, 0.998): 6 O at 1.99–2.01 Å
   O (0.992, 0.543, 0.929): 2 Os at 1.99–2.01 Å, 1 Li at 2.23 Å, 3 Rb at 2.65–3.15 Å

2) R-3, 157.3 Å³ per formula unit, energy above the lowest 0 meV/atom; a = 5.327 Å, c = 19.201 Å
   Rb (0.000, 0.000, 0.156): 6 O at 2.74–2.91 Å
   Li (0.667, 0.333, 0.333): 6 O at 2.17 Å
   Os (0.333, 0.667, 0.002): 6 O at 2.00 Å
   O (0.670, 0.977, 0.279): 2 Os at 2.00 Å, 1 Li at 2.17 Å, 2 Rb at 2.74–2.91 Å

3) R3, 170.0 Å³ per formula unit, energy above the lowest 191 meV/atom; a = 5.532 Å, c = 19.238 Å
   Rb (0.667, 0.333, 0.270): 9 O at 2.56–3.11 Å
   Rb (0.000, 0.000, 0.140): 9 O at 2.80–3.75 Å
   Li (0.667, 0.333, 0.107): 3 O at 1.96 Å
   Os (0.333, 0.667, 0.321): 6 O at 1.96–2.03 Å
   Os (0.000, 0.000, 0.328): 6 O at 1.97–2.06 Å
   O (0.987, 0.595, 0.050): 1 Li at 1.96 Å, 2 Os at 2.03–2.06 Å, 3 Rb at 2.80–3.75 Å
   O (0.675, 0.799, 0.266): 2 Os at 1.96 Å, 3 Rb at 2.56–2.98 Å

---

# Rb3Os polymorphs (±3 kJ/mol)

a) Fm-3m, 165.3 Å³ per formula unit, energy above the lowest 0.0 kJ/mol; a = 8.711 Å
   Rb (0.250, 0.750, 0.750): 10 Rb at 3.77–4.36 Å, 4 Os at 3.77 Å
   Rb (0.500, 0.000, 0.000): 8 Rb at 3.77 Å, 6 Os at 4.36 Å
   Os (0.000, 0.000, 0.000): 14 Rb at 3.77–4.36 Å

b) C2/m, 164.2 Å³ per formula unit, energy above the lowest 0.0 kJ/mol; a = 10.629 Å, b = 6.161 Å, c = 6.134 Å, β = 125.1 °
   Rb (0.751, 0.000, 0.751): 4 Os at 3.75–3.77 Å, 10 Rb at 3.76–4.36 Å
   Rb (0.500, 0.000, 0.000): 8 Rb at 3.76 Å, 6 Os at 4.35 Å
   Os (0.500, 0.500, 0.500): 14 Rb at 3.75–4.35 Å

c) Pm-3m, 182.1 Å³ per formula unit, energy above the lowest 13.0 kJ/mol; a = 5.668 Å
   Rb (0.500, 0.000, 0.000): 4 Os at 4.01 Å, 8 Rb at 4.01 Å
   Os (0.500, 0.500, 0.500): 12 Rb at 4.01 Å

---

# Ti2ReOs polymorphs (±7 meV/atom)

1) Fm-3m, 58.8 Å³ per formula unit, energy above the lowest 4 meV/atom; a = 6.174 Å
   Ti (0.250, 0.750, 0.250): 4 Os at 2.67 Å, 4 Re at 2.67 Å, 6 Ti at 3.09 Å
   Re (0.000, 0.000, 0.500): 8 Ti at 2.67 Å, 6 Os at 3.09 Å
   Os (0.500, 0.000, 0.500): 8 Ti at 2.67 Å, 6 Re at 3.09 Å
2) P4/mmm, 58.9 Å³ per formula unit, energy above the lowest 0 meV/atom; a = 3.084 Å, c = 6.193 Å
   Ti (0.000, 0.000, 0.249): 4 Os at 2.67 Å, 4 Re at 2.68 Å, 6 Ti at 3.08–3.11 Å
   Re (0.500, 0.500, 0.500): 8 Ti at 2.68 Å, 4 Re at 3.08 Å, 2 Os at 3.10 Å
   Os (0.500, 0.500, 0.000): 8 Ti at 2.67 Å, 4 Os at 3.08 Å, 2 Re at 3.10 Å

---

# Crystal structure (±1.2 kcal/mol per atom)

### LaOs2Rh
Space group Fm-3m (No. 225), 16 atoms in the conventional cell
Cell: a = 6.542 Å
La ×4 at 0.0000 0.5000 0.5000; neighbours 8 Os at 2.83 Å, 6 Rh at 3.27 Å, 12 La at 4.63 Å
Os ×8 at 0.2500 0.2500 0.2500; neighbours 4 Rh at 2.83 Å, 4 La at 2.83 Å, 6 Os at 3.27 Å
Rh ×4 at 0.0000 0.0000 0.5000; neighbours 8 Os at 2.83 Å, 6 La at 3.27 Å
Volume 70.0 Å³ per formula unit, formation energy 78 kcal/mol
Same arrangement of atoms: LiLuPd2, DyErRu2

---

# RuOsAl2 polymorphs (±0.6 kcal/mol)

A) P4/mmm, 53.3 Å³ per formula unit, energy above the lowest 0.0 kcal/mol; a = 4.229 Å, c = 2.979 Å
   Al (0.000, 0.500, 0.000): 4 Ru at 2.59 Å, 4 Os at 2.59 Å, 6 Al at 2.98 Å
   Os (0.000, 0.000, 0.500): 8 Al at 2.59 Å, 2 Os at 2.98 Å, 4 Ru at 2.99 Å
   Ru (0.500, 0.500, 0.500): 8 Al at 2.59 Å, 2 Ru at 2.98 Å, 4 Os at 2.99 Å
B) Imm2, 55.4 Å³ per formula unit, energy above the lowest 11.4 kcal/mol; a = 2.853 Å, b = 7.843 Å, c = 4.953 Å
   Al (0.500, 0.751, 0.667): 3 Ru at 2.56 Å, 3 Os at 2.56 Å, 6 Al at 2.85 Å
   Os (0.000, 0.500, 0.833): 6 Al at 2.56 Å, 2 Os at 2.85 Å, 4 Ru at 2.85 Å
   Ru (0.500, 0.500, 0.334): 6 Al at 2.56 Å, 2 Ru at 2.85 Å, 4 Os at 2.85 Å

---

# Lowest-energy products of mixtures of solids, 0 K

OsS2 + 2 Mg ⟶ Os + 2 MgS   -128 ± 4 kcal/mol
MgF2 + SnF2: no products of lower energy found
LaCl3 + AlCl3: no products of lower energy found
MnI2 + AsI3: no products of lower energy found
SiF4 + TiF4: no products of lower energy found
CdS + US3: no products of lower energy found

---

OsS2 + SiS2: no products of lower energy found
4 HBr + 4 GeBr2 → Ge + 2 H2 + 3 GeBr4   −1.50 ± 1.1 eV
MoF6 + YF3: no products of lower energy found
Er2Te3 + 3 Ca → 2 Er + 3 CaTe   −3.11 ± 0.3 eV
DyCl3 + GdCl3: no products of lower energy found
LaN + 3 Al → LaAl2 + AlN   −2.06 ± 0.4 eV
GeSe2 + Np2Se5: no products of lower energy found
AgCl + CrCl3: no products of lower energy found

---

3 OsS2 + 4 Rh -> 3 Os + 2 Rh2S3   -145 ± 40 kJ/mol
2 TiO2 + 3 Cs2O -> Cs6Ti2O7   -597 ± 20 kJ/mol
AuCl3 + Cr -> Au + CrCl3   -433 ± 10 kJ/mol
CrF3 + Hg2F2: no products of lower energy found
MnTe + Tl: no products of lower energy found
Ce2S3 + Tb2S3: no products of lower energy found
TlI3 + InI3: no products of lower energy found
TmBr3 + Nb: no products of lower energy found